Relaxed crystal structures (calculated, from a machine-learned potential, ±1.2 kcal/mol per atom)

NdFe3B4O12
Space group R32 (No. 155), 60 atoms in the conventional cell
Cell: a = 9.565 Å, c = 7.569 Å
Nd ×3 at 0.0000 0.0000 0.0000
Fe ×9 at 0.1156 0.3333 0.3333
B ×9 at 0.5538 0.0000 0.5000
B ×3 at 0.0000 0.0000 0.5000
O ×18 at 0.6932 0.1452 0.5176
O ×9 at 0.8558 0.8558 0.5000
O ×9 at 0.5900 0.5900 0.5000
Volume 199.9 Å³ per formula unit, formation energy -1158 kcal/mol

PrNdFe14B
Space group P4_2/mnm (No. 136), 68 atoms in the conventional cell
Cell: a = 8.738 Å, c = 12.145 Å
Pr ×4 at 0.1419 0.1419 0.5000
Nd ×4 at 0.7295 0.2705 0.5000
Fe ×8 at 0.6819 0.3181 0.2545
Fe ×8 at 0.9018 0.0982 0.2953
Fe ×16 at 0.6402 0.0374 0.3243
Fe ×4 at 0.0000 0.0000 0.1151
Fe ×16 at 0.4327 0.2243 0.3720
Fe ×4 at 0.5000 0.0000 0.5000
B ×4 at 0.3759 0.3759 0.5000
Volume 231.8 Å³ per formula unit, formation energy -14 kcal/mol

TbNdFe14B
Space group P4_2/mnm (No. 136), 68 atoms in the conventional cell
Cell: a = 8.723 Å, c = 12.034 Å
Tb ×4 at 0.1452 0.1452 0.5000
Nd ×4 at 0.7322 0.2678 0.5000
Fe ×8 at 0.6823 0.3177 0.2531
Fe ×8 at 0.9027 0.0973 0.2986
Fe ×16 at 0.6409 0.0365 0.3249
Fe ×4 at 0.0000 0.0000 0.1159
Fe ×16 at 0.4329 0.2246 0.3720
Fe ×4 at 0.5000 0.0000 0.5000
B ×4 at 0.3751 0.3751 0.5000
Volume 228.9 Å³ per formula unit, formation energy -18 kcal/mol

Nd4Ti3Fe25B2
Space group Cmm2 (No. 35), 136 atoms in the conventional cell
Cell: a = 12.478 Å, b = 12.496 Å, c = 12.220 Å
Nd ×4 at 0.0000 0.2627 0.5007
Nd ×4 at 0.7614 0.0000 0.9961
Nd ×4 at 0.1399 0.0000 0.5050
Nd ×4 at 0.0000 0.6407 0.9993
Ti ×4 at 0.1886 0.0000 0.2501
Ti ×2 at 0.0000 0.0000 0.1186
Ti ×2 at 0.5000 0.0000 0.6226
Ti ×2 at 0.0000 0.0000 0.8765
Ti ×2 at 0.0000 0.5000 0.3772
Fe ×4 at 0.0000 0.1014 0.2976
Fe ×4 at 0.6003 0.0000 0.7997
Fe ×4 at 0.0000 0.8994 0.7002
Fe ×4 at 0.4011 0.0000 0.1989
Fe ×8 at 0.8393 0.2007 0.3241
Fe ×8 at 0.6989 0.8387 0.8230
Fe ×8 at 0.1612 0.8009 0.6769
Fe ×8 at 0.3025 0.1627 0.1763
Fe ×8 at 0.3266 0.8930 0.3752
Fe ×8 at 0.8945 0.8254 0.8724
Fe ×8 at 0.6742 0.1056 0.6272
Fe ×8 at 0.1057 0.1741 0.1265
Fe ×4 at 0.2500 0.7500 0.5008
Fe ×4 at 0.2500 0.2500 0.9998
Fe ×4 at 0.0000 0.3159 0.2523
Fe ×4 at 0.8155 0.0000 0.7524
Fe ×4 at 0.0000 0.6841 0.7476
B ×4 at 0.3619 0.0000 0.5001
B ×4 at 0.0000 0.8614 0.9988
Volume 476.3 Å³ per formula unit, formation energy -40 kcal/mol


Relaxed crystal structures (±5 kJ/mol per atom)

### Nd4V3Fe25B2
Space group Cmm2 (No. 35), 136 atoms in the conventional cell
Cell: a = 12.386 Å, b = 12.390 Å, c = 12.203 Å
Nd ×4 at 0.5000 0.2656 0.5001
Nd ×4 at 0.2653 0.0000 0.9972
Nd ×4 at 0.6420 0.0000 0.5041
Nd ×4 at 0.5000 0.6425 0.9997
V ×4 at 0.6865 0.0000 0.2488
V ×2 at 0.5000 0.0000 0.1194
V ×2 at 0.0000 0.0000 0.6219
V ×2 at 0.5000 0.0000 0.8783
V ×2 at 0.5000 0.5000 0.3782
Fe ×4 at 0.5000 0.0991 0.2957
Fe ×4 at 0.0993 0.0000 0.7977
Fe ×4 at 0.5000 0.9005 0.7025
Fe ×4 at 0.9014 0.0000 0.2018
Fe ×8 at 0.3394 0.1995 0.3242
Fe ×8 at 0.1987 0.8387 0.8236
Fe ×8 at 0.6612 0.8012 0.6761
Fe ×8 at 0.8016 0.1616 0.1759
Fe ×8 at 0.8274 0.8949 0.3727
Fe ×8 at 0.3952 0.8274 0.8715
Fe ×8 at 0.1722 0.1049 0.6282
Fe ×8 at 0.6050 0.1724 0.1280
Fe ×4 at 0.2500 0.2500 0.5000
Fe ×4 at 0.2500 0.7500 0.0001
Fe ×4 at 0.5000 0.3171 0.2534
Fe ×4 at 0.3168 0.0000 0.7535
Fe ×4 at 0.5000 0.6831 0.7465
B ×4 at 0.8702 0.0000 0.5000
B ×4 at 0.5000 0.8697 0.9996
Volume 468.2 Å³ per formula unit, formation energy -97 kJ/mol

### NdYFe14B
Space group P4_2/mnm (No. 136), 68 atoms in the conventional cell
Cell: a = 8.724 Å, c = 12.027 Å
Nd ×4 at 0.2322 0.7678 0.5000
Y ×4 at 0.6456 0.6456 0.5000
Fe ×8 at 0.1825 0.8175 0.2530
Fe ×8 at 0.4028 0.5972 0.2992
Fe ×16 at 0.1409 0.5363 0.3250
Fe ×4 at 0.5000 0.5000 0.1161
Fe ×16 at 0.9330 0.7247 0.3718
Fe ×4 at 0.0000 0.5000 0.5000
B ×4 at 0.8749 0.8749 0.5000
Volume 228.8 Å³ per formula unit, formation energy -85 kJ/mol